## Crystal structure (computed, machine-learned potential, ±3 kJ/mol per atom)

Li3Mn2P4O14
Space group P1 (No. 1), 92 atoms in the conventional cell
Cell: a = 9.621 Å, b = 9.647 Å, c = 11.095 Å, α = 101.98 °, β = 90.05 °, γ = 90.14 °
Li: neighbours 4 to 5 O at 1.81–2.47 Å
Mn: neighbours 5 to 6 O at 1.87–2.69 Å
P: neighbours 4 O at 1.47–1.62 Å
O: neighbours 1 to 2 P at 1.47–1.62 Å, 0 to 2 Li at 1.81–2.47 Å, 0 to 2 Mn at 1.87–2.69 Å
Volume 251.8 Å³ per formula unit, formation energy −5571 kJ/mol